Relaxed crystal structures (calculated, machine-learned potential, ±5 kJ/mol per atom)

Nd2Al
Space group Pnma (No. 62), 12 atoms in the conventional cell
Cell: a = 6.643 Å, b = 5.248 Å, c = 9.538 Å
Nd ×4 at 0.2985 0.2500 0.9202; neighbours 5 Al at 3.10–3.44 Å, 12 Nd at 3.44–4.99 Å
Nd ×4 at 0.4871 0.2500 0.2912; neighbours 5 Al at 3.21–3.68 Å, 10 Nd at 3.41–4.77 Å
Al ×4 at 0.7818 0.2500 0.9047; neighbours 10 Nd at 3.10–3.68 Å
Volume 83.1 Å³ per formula unit, formation energy −92 kJ/mol

CoCrInS4
Space group Imma (No. 74), 28 atoms in the conventional cell
Cell: a = 7.150 Å, b = 7.264 Å, c = 10.289 Å
Cr ×4 at 0.7500 0.7500 0.7500; neighbours 6 S at 2.41–2.44 Å
In ×4 at 0.5000 0.0000 0.0000; neighbours 6 S at 2.55–2.59 Å
Co ×4 at 0.0000 0.2500 0.8747; neighbours 4 S at 2.30–2.35 Å
S ×8 at 0.0000 0.9781 0.7513; neighbours 1 Co at 2.35 Å, 2 Cr at 2.44 Å, 1 In at 2.59 Å
S ×8 at 0.7500 0.2500 0.0157; neighbours 1 Co at 2.30 Å, 1 Cr at 2.41 Å, 2 In at 2.55 Å
Volume 133.6 Å³ per formula unit, formation energy −484 kJ/mol

LiSn2P3O10
Space group C2/c (No. 15), 64 atoms in the conventional cell
Cell: a = 11.873 Å, b = 10.040 Å, c = 9.929 Å, β = 120.79 °
Li ×4 at 0.0000 0.1824 0.7500; neighbours 4 O at 1.83–2.21 Å
Sn ×8 at 0.1773 0.5390 0.1024; neighbours 3 O at 2.10–2.18 Å
P ×8 at 0.1275 0.7656 0.6084; neighbours 4 O at 1.48–1.64 Å
P ×4 at 0.0000 0.9130 0.7500; neighbours 4 O at 1.50–1.56 Å
O ×8 at 0.6202 0.5009 0.3326; neighbours 1 P at 1.50 Å, 1 Sn at 2.18 Å, 1 Li at 2.21 Å
O ×8 at 0.8195 0.6414 0.7880; neighbours 1 P at 1.53 Å, 1 Sn at 2.10 Å
O ×8 at 0.7279 0.3770 0.6708; neighbours 1 P at 1.52 Å, 1 Sn at 2.11 Å
O ×8 at 0.9348 0.7341 0.0609; neighbours 1 P at 1.48 Å, 1 Li at 1.83 Å
O ×8 at 0.9932 0.8177 0.8700; neighbours 2 P at 1.56–1.64 Å
Volume 254.2 Å³ per formula unit, formation energy −3469 kJ/mol

Li2Fe3P9O28
Space group P-1 (No. 2), 42 atoms in the conventional cell
Cell: a = 6.981 Å, b = 8.898 Å, c = 9.083 Å, α = 111.32 °, β = 109.46 °, γ = 98.28 °
Li ×2 at 0.7214 0.9199 0.2543; neighbours 3 O at 2.01–2.03 Å
Fe ×1 at 0.5000 0.5000 0.0000; neighbours 6 O at 1.95–2.03 Å
Fe ×2 at 0.2324 0.9765 0.2368; neighbours 6 O at 1.90–2.17 Å
P ×2 at 0.3138 0.7611 0.4665; neighbours 4 O at 1.49–1.59 Å
P ×2 at 0.7825 0.7575 0.9365; neighbours 4 O at 1.49–1.60 Å
P ×2 at 0.6827 0.6997 0.4237; neighbours 4 O at 1.50–1.60 Å
P ×2 at 0.1323 0.6599 0.8879; neighbours 4 O at 1.49–1.58 Å
P ×1 at 0.0000 0.5000 0.5000; neighbours 6 O at 1.68 Å
O ×2 at 0.4234 0.9167 0.6397; neighbours 1 P at 1.51 Å, 1 Li at 2.03 Å, 1 Fe at 2.17 Å
O ×2 at 0.9136 0.8840 0.1267; neighbours 1 P at 1.52 Å, 1 Fe at 2.01 Å, 1 Li at 2.03 Å
O ×2 at 0.2554 0.8405 0.0197; neighbours 1 P at 1.51 Å, 1 Fe at 1.98 Å
O ×2 at 0.8113 0.8794 0.5539; neighbours 1 P at 1.50 Å, 1 Fe at 2.02 Å
O ×2 at 0.7623 0.8340 0.8127; neighbours 1 P at 1.49 Å, 1 Fe at 1.90 Å
O ×2 at 0.2503 0.7994 0.3132; neighbours 1 P at 1.49 Å, 1 Fe at 1.94 Å
O ×2 at 0.6206 0.6912 0.2444; neighbours 1 P at 1.51 Å, 1 Li at 2.01 Å, 1 Fe at 2.03 Å
O ×2 at 0.0999 0.6509 0.7058; neighbours 2 P at 1.56–1.68 Å
O ×2 at 0.5721 0.6611 0.9141; neighbours 1 P at 1.50 Å, 1 Fe at 1.95 Å
O ×2 at 0.1152 0.6418 0.4485; neighbours 2 P at 1.54–1.69 Å
O ×2 at 0.4713 0.6498 0.4494; neighbours 2 P at 1.59 Å
O ×2 at 0.9018 0.6204 0.8837; neighbours 2 P at 1.58 Å
O ×2 at 0.2160 0.5262 0.9229; neighbours 1 P at 1.49 Å, 1 Fe at 1.95 Å
O ×2 at 0.7772 0.5611 0.4513; neighbours 2 P at 1.54–1.69 Å
Volume 472.4 Å³ per formula unit, formation energy −9489 kJ/mol

NpSO
Space group P4/nmm (No. 129), 6 atoms in the conventional cell, origin choice 2
Cell: a = 3.804 Å, c = 6.627 Å
Np ×2 at 0.2500 0.2500 0.8005; neighbours 4 O at 2.32 Å, 5 S at 2.88–2.91 Å
S ×2 at 0.7500 0.7500 0.6346; neighbours 5 Np at 2.88–2.91 Å
O ×2 at 0.7500 0.2500 0.0000; neighbours 4 Np at 2.32 Å
Volume 47.9 Å³ per formula unit, formation energy −816 kJ/mol
Same arrangement of atoms: YSF, CaClF

Mg5Sb
Space group P-62m (No. 189), 6 atoms in the conventional cell
Cell: a = 5.524 Å, c = 5.210 Å
Mg ×3 at 0.0000 0.6647 0.0000; neighbours 10 Mg at 3.18–3.21 Å, 2 Sb at 3.20 Å
Mg ×2 at 0.6667 0.3333 0.5000; neighbours 9 Mg at 3.19 Å, 3 Sb at 3.19 Å
Sb ×1 at 0.0000 0.0000 0.5000; neighbours 12 Mg at 3.19 Å
Volume 137.7 Å³ per formula unit, formation energy −31 kJ/mol
Same arrangement of atoms: Mg5Sc, Mg5Hg